# Relaxed crystal structure (computed, from a machine-learned potential, ±0.05 eV per atom)

### XeH42C48Cl3O6
Space group P-1 (No. 2), 200 atoms in the conventional cell
Cell: a = 11.665 Å, b = 12.519 Å, c = 15.468 Å, α = 100.87 °, β = 105.01 °, γ = 106.31 °
H: neighbours 1 C at 1.08 Å
C: neighbours 0 to 3 C at 1.39–1.52 Å, 0 to 2 H at 1.08 Å, 0 to 1 Cl at 1.79 Å, 0 to 2 O at 1.37–1.41 Å
Cl: neighbours 1 C at 1.79 Å
O: neighbours 2 C at 1.37–1.41 Å
Volume 1004.6 Å³ per formula unit, formation energy -14.02 eV per formula unit